LMo3Se3 in P6_3/m (No. 176): L = Na, K, Rb and Cs (computed, machine-learned potential, ±0.7 kcal/mol per atom)

{"compound": "NaMo3Se3", "a (Å)": "8.584", "c (Å)": "4.470", "volume per formula unit (Å³)": "142.6", "L–Se distance (Å)": "3.19", "formation energy from the elements (kcal/mol)": "-115"}
{"compound": "KMo3Se3", "a (Å)": "8.976", "c (Å)": "4.477", "volume per formula unit (Å³)": "156.2", "L–Se distance (Å)": "3.42", "formation energy from the elements (kcal/mol)": "-128"}
{"compound": "RbMo3Se3", "a (Å)": "9.195", "c (Å)": "4.477", "volume per formula unit (Å³)": "163.9", "L–Se distance (Å)": "3.50", "formation energy from the elements (kcal/mol)": "-130"}
{"compound": "CsMo3Se3", "a (Å)": "9.487", "c (Å)": "4.476", "volume per formula unit (Å³)": "174.4", "L–Se distance (Å)": "3.61", "formation energy from the elements (kcal/mol)": "-134"}


LMoO4 in I4_1/a (No. 88): L = Ca, Sr and Ba (±0.03 eV/atom)

compound,a (Å),c (Å),volume per formula unit (Å³),L–O distance (Å),energy of formation (eV/atom)
CaMoO4,5.209,11.356,77.0,2.43,-2.691
SrMoO4,5.379,11.934,86.3,2.56,-2.713
BaMoO4,5.574,12.709,98.7,2.73,-2.704